Crystal structure (computed, ±5 kJ/mol per atom)

### NaSnHPO4F
Space group Pnma (No. 62), 36 atoms in the conventional cell
Cell: a = 4.784 Å, b = 5.193 Å, c = 18.627 Å
Na ×4 at 0.2679 0.7500 0.0079; neighbours 4 F at 2.23–2.84 Å, 5 O at 2.39–2.59 Å
Sn ×4 at 0.7103 0.7500 0.8597; neighbours 1 F at 2.02 Å, 4 O at 2.15–2.87 Å
P ×4 at 0.2682 0.2500 0.8719; neighbours 4 O at 1.50–1.61 Å
H ×4 at 0.1895 0.2500 0.7570; neighbours 1 O at 0.98 Å
O ×8 at 0.4052 0.4897 0.9040; neighbours 1 P at 1.53 Å, 1 Sn at 2.15 Å, 2 Na at 2.45–2.59 Å
O ×4 at 0.9557 0.2500 0.8770; neighbours 1 P at 1.50 Å, 1 Na at 2.39 Å, 2 Sn at 2.87 Å
O ×4 at 0.3540 0.2500 0.7882; neighbours 1 H at 0.98 Å, 1 P at 1.61 Å
F ×4 at 0.8356 0.7500 0.9635; neighbours 1 Sn at 2.02 Å, 4 Na at 2.23–2.84 Å
Volume 115.7 Å³ per formula unit, formation energy -1914 kJ/mol